# Relaxed crystal structures (calculated, ±3 kJ/mol per atom)

### MgCo6O8F4
Space group P1 (No. 1), 19 atoms in the conventional cell
Cell: a = 5.583 Å, b = 5.717 Å, c = 7.517 Å, α = 105.88 °, β = 99.08 °, γ = 114.44 °
Mg ×1; neighbours 3 F at 1.92–2.00 Å, 3 O at 1.97–2.22 Å
Co ×1; neighbours 5 O at 1.81–2.02 Å
Co ×1; neighbours 4 O at 1.88–1.97 Å, 2 F at 2.09–2.14 Å
Co ×1; neighbours 3 O at 1.82–1.95 Å, 3 F at 1.97–2.17 Å
Co ×1; neighbours 5 O at 1.85–1.96 Å
Co ×1; neighbours 4 O at 1.86–1.89 Å, 1 F at 2.04 Å
Co ×1; neighbours 3 O at 1.78–2.00 Å, 3 F at 1.98–2.13 Å
O ×1; neighbours 3 Co at 1.88 Å
O ×1; neighbours 3 Co at 1.89–2.02 Å, 1 Mg at 2.01 Å
O ×1; neighbours 3 Co at 1.83–1.93 Å
O ×1; neighbours 3 Co at 1.81–2.00 Å, 1 Mg at 2.22 Å
O ×1; neighbours 3 Co at 1.86–1.89 Å
O ×1; neighbours 3 Co at 1.82–1.93 Å
O ×1; neighbours 3 Co at 1.94–1.96 Å, 1 Mg at 1.97 Å
O ×1; neighbours 3 Co at 1.78–1.96 Å
F ×1; neighbours 1 Mg at 1.92 Å, 2 Co at 2.09–2.11 Å
F ×1; neighbours 3 Co at 1.98–2.14 Å
F ×1; neighbours 1 Mg at 1.97 Å, 2 Co at 2.01–2.17 Å
F ×1; neighbours 2 Co at 1.97–2.13 Å, 1 Mg at 2.00 Å
Volume 199.7 Å³ per formula unit, formation energy -2854 kJ/mol

---

### MgCo6O7F5
Space group P1 (No. 1), 19 atoms in the conventional cell
Cell: a = 4.973 Å, b = 5.719 Å, c = 7.442 Å, α = 79.75 °, β = 80.98 °, γ = 79.77 °
Mg ×1; neighbours 2 O at 1.95–1.98 Å, 4 F at 1.97–2.06 Å
Co ×1; neighbours 5 O at 1.80–2.02 Å
Co ×1; neighbours 4 O at 1.82–1.94 Å, 1 F at 2.12 Å
Co ×1; neighbours 4 O at 1.83–1.88 Å, 2 F at 2.26–2.36 Å
Co ×1; neighbours 2 O at 1.94 Å, 4 F at 2.00–2.05 Å
Co ×1; neighbours 3 O at 1.84–1.93 Å, 3 F at 2.05–2.27 Å
Co ×1; neighbours 3 O at 1.85–1.91 Å, 3 F at 2.04–2.14 Å
O ×1; neighbours 3 Co at 1.80–1.93 Å
O ×1; neighbours 3 Co at 1.87–1.95 Å, 1 Mg at 1.95 Å
O ×1; neighbours 3 Co at 1.82–2.02 Å
O ×1; neighbours 3 Co at 1.85–1.94 Å
O ×1; neighbours 3 Co at 1.87–1.95 Å, 1 Mg at 1.98 Å
O ×1; neighbours 3 Co at 1.84–1.97 Å
O ×1; neighbours 3 Co at 1.83–2.02 Å
F ×1; neighbours 2 Co at 2.00–2.10 Å, 1 Mg at 2.06 Å
F ×1; neighbours 1 Mg at 1.99 Å, 3 Co at 2.05–2.36 Å
F ×1; neighbours 3 Co at 2.05–2.12 Å
F ×1; neighbours 1 Mg at 1.97 Å, 2 Co at 2.01–2.04 Å
F ×1; neighbours 1 Mg at 2.02 Å, 3 Co at 2.05–2.27 Å
Volume 203.3 Å³ per formula unit, formation energy -2999 kJ/mol

---

### MgCo6O7F5
Space group P1 (No. 1), 19 atoms in the conventional cell
Cell: a = 4.978 Å, b = 4.992 Å, c = 8.554 Å, α = 90.64 °, β = 91.48 °, γ = 101.06 °
Mg ×1; neighbours 2 F at 1.92 Å, 4 O at 2.02–2.15 Å
Co ×1; neighbours 3 O at 1.81–2.04 Å, 3 F at 1.94–2.12 Å
Co ×1; neighbours 3 O at 1.80–2.07 Å, 3 F at 1.95–2.11 Å
Co ×1; neighbours 3 O at 1.81–2.06 Å, 3 F at 1.94–2.12 Å
Co ×1; neighbours 4 O at 1.82–2.00 Å, 1 F at 2.12 Å
Co ×1; neighbours 4 O at 1.83–1.85 Å
Co ×1; neighbours 4 O at 1.82–2.01 Å, 1 F at 2.03 Å
O ×1; neighbours 3 Co at 1.81–2.07 Å
O ×1; neighbours 3 Co at 1.80–1.95 Å
O ×1; neighbours 3 Co at 1.83–2.02 Å, 1 Mg at 2.02 Å
O ×1; neighbours 3 Co at 1.85–2.06 Å, 1 Mg at 2.14 Å
O ×1; neighbours 3 Co at 1.83–2.00 Å, 1 Mg at 2.02 Å
O ×1; neighbours 3 Co at 1.85–2.04 Å, 1 Mg at 2.15 Å
O ×1; neighbours 3 Co at 1.81–2.06 Å
F ×1; neighbours 2 Co at 1.94 Å
F ×1; neighbours 1 Mg at 1.92 Å, 2 Co at 2.02–2.12 Å
F ×1; neighbours 3 Co at 2.03–2.12 Å
F ×1; neighbours 1 Mg at 1.92 Å, 2 Co at 2.01–2.12 Å
F ×1; neighbours 2 Co at 1.94 Å
Volume 208.5 Å³ per formula unit, formation energy -2953 kJ/mol

---

### MgCo6O6F6
Space group Cm (No. 8), 38 atoms in the conventional cell
Cell: a = 27.869 Å, b = 3.075 Å, c = 4.956 Å, β = 94.48 °
Mg ×2; neighbours 3 F at 1.93–2.01 Å, 3 O at 2.04 Å
Co ×2; neighbours 3 O at 1.81–1.83 Å, 1 F at 1.93 Å
Co ×2; neighbours 2 O at 1.74–1.78 Å, 2 F at 1.97 Å
Co ×2; neighbours 2 O at 1.82–1.87 Å, 4 F at 2.04–2.07 Å
Co ×2; neighbours 3 O at 1.96–2.03 Å, 3 F at 2.00–2.06 Å
Co ×2; neighbours 4 O at 1.95–2.02 Å, 2 F at 2.09–2.18 Å
Co ×2; neighbours 3 O at 1.90–1.94 Å, 3 F at 2.08–2.17 Å
O ×2; neighbours 3 Co at 1.83–1.94 Å
O ×2; neighbours 3 Co at 1.87–1.90 Å
O ×2; neighbours 3 Co at 1.74–2.02 Å
O ×2; neighbours 3 Co at 1.82–1.95 Å
O ×2; neighbours 3 Co at 1.78–2.03 Å, 1 Mg at 2.04 Å
O ×2; neighbours 2 Co at 1.81–1.96 Å, 2 Mg at 2.04 Å
F ×2; neighbours 1 Co at 2.00 Å, 2 Mg at 2.01 Å
F ×2; neighbours 3 Co at 2.04–2.09 Å
F ×2; neighbours 1 Mg at 1.93 Å, 2 Co at 2.06 Å
F ×2; neighbours 3 Co at 1.93–2.17 Å
F ×2; neighbours 3 Co at 1.97–2.18 Å
F ×2; neighbours 3 Co at 2.07 Å
Volume 211.7 Å³ per formula unit, formation energy -3255 kJ/mol

---

### MgCo6O9F3
Space group P1 (No. 1), 19 atoms in the conventional cell
Cell: a = 5.461 Å, b = 5.655 Å, c = 6.688 Å, α = 70.91 °, β = 76.00 °, γ = 82.81 °
Mg ×1; neighbours 2 F at 1.89–1.91 Å, 4 O at 2.05–2.09 Å
Co ×1; neighbours 4 O at 1.86–1.89 Å, 2 F at 2.02–2.04 Å
Co ×1; neighbours 4 O at 1.83–1.91 Å, 1 F at 2.24 Å
Co ×1; neighbours 5 O at 1.81–2.04 Å
Co ×1; neighbours 4 O at 1.80–1.94 Å, 2 F at 2.04–2.08 Å
Co ×1; neighbours 4 O at 1.76–1.91 Å, 2 F at 1.93–1.96 Å
Co ×1; neighbours 5 O at 1.81–2.03 Å
O ×1; neighbours 3 Co at 1.86–2.04 Å, 1 Mg at 2.09 Å
O ×1; neighbours 3 Co at 1.83–1.93 Å
O ×1; neighbours 3 Co at 1.94–1.99 Å, 1 Mg at 2.05 Å
O ×1; neighbours 3 Co at 1.85–1.91 Å
O ×1; neighbours 3 Co at 1.86–2.03 Å, 1 Mg at 2.09 Å
O ×1; neighbours 3 Co at 1.91–2.00 Å, 1 Mg at 2.05 Å
O ×1; neighbours 2 Co at 1.76–1.80 Å
O ×1; neighbours 3 Co at 1.81–1.89 Å
O ×1; neighbours 3 Co at 1.81–1.89 Å
F ×1; neighbours 3 Co at 1.93–2.24 Å
F ×1; neighbours 1 Mg at 1.91 Å, 2 Co at 1.96–2.04 Å
F ×1; neighbours 1 Mg at 1.89 Å, 2 Co at 2.02–2.08 Å
Volume 189.1 Å³ per formula unit, formation energy -2691 kJ/mol

---

### MgCo4O4F4
Space group P1 (No. 1), 13 atoms in the conventional cell
Cell: a = 5.073 Å, b = 5.175 Å, c = 5.663 Å, α = 84.81 °, β = 89.85 °, γ = 81.70 °
Mg ×1; neighbours 3 F at 1.93–2.02 Å, 3 O at 1.99–2.10 Å
Co ×1; neighbours 3 O at 1.82–1.89 Å, 1 F at 1.99 Å
Co ×1; neighbours 3 O at 1.78–2.02 Å, 2 F at 2.01–2.06 Å
Co ×1; neighbours 3 F at 1.98–2.18 Å, 3 O at 2.00–2.10 Å
Co ×1; neighbours 3 O at 2.00–2.09 Å, 3 F at 2.07–2.20 Å
O ×1; neighbours 3 Co at 1.84–2.00 Å
O ×1; neighbours 3 Co at 1.78–2.09 Å, 1 Mg at 2.10 Å
O ×1; neighbours 3 Co at 1.82–2.10 Å, 1 Mg at 2.06 Å
O ×1; neighbours 3 Co at 1.89–2.02 Å, 1 Mg at 1.99 Å
F ×1; neighbours 1 Mg at 1.93 Å, 2 Co at 2.01–2.18 Å
F ×1; neighbours 1 Mg at 1.97 Å, 2 Co at 1.98–2.07 Å
F ×1; neighbours 2 Co at 2.02–2.10 Å, 1 Mg at 2.02 Å
F ×1; neighbours 3 Co at 1.99–2.20 Å
Volume 146.5 Å³ per formula unit, formation energy -2291 kJ/mol

# Relaxed crystal structures (±0.03 eV/atom)

MgCo4O6F2
Space group P1 (No. 1), 13 atoms in the conventional cell
Cell: a = 4.998 Å, b = 5.085 Å, c = 5.639 Å, α = 86.90 °, β = 88.19 °, γ = 75.39 °
Mg ×1 at 0.5315 0.9643 0.5158; neighbours 2 F at 1.93–2.07 Å, 4 O at 1.93–2.16 Å
Co ×1 at 0.0006 0.0135 0.0114; neighbours 4 O at 1.84–1.99 Å, 2 F at 2.11–2.28 Å
Co ×1 at 0.0104 0.0217 0.5038; neighbours 4 O at 1.80–1.94 Å, 2 F at 2.07 Å
Co ×1 at 0.4884 0.4954 0.2495; neighbours 4 O at 1.82–1.88 Å, 1 F at 2.20 Å
Co ×1 at 0.4002 0.4293 0.7710; neighbours 5 O at 1.90–2.02 Å
O ×1 at 0.1970 0.1641 0.7452; neighbours 3 Co at 1.90–1.99 Å, 1 Mg at 2.16 Å
O ×1 at 0.6970 0.3158 0.0052; neighbours 3 Co at 1.84–1.97 Å
O ×1 at 0.6797 0.3028 0.5094; neighbours 3 Co at 1.87–2.02 Å, 1 Mg at 2.04 Å
O ×1 at 0.2863 0.6934 0.0075; neighbours 3 Co at 1.82–1.91 Å
O ×1 at 0.3120 0.7023 0.5036; neighbours 3 Co at 1.88–1.98 Å, 1 Mg at 1.93 Å
O ×1 at 0.8515 0.8782 0.2785; neighbours 2 Co at 1.80–1.84 Å, 1 Mg at 2.03 Å
F ×1 at 0.2570 0.1798 0.2641; neighbours 3 Co at 2.07–2.28 Å, 1 Mg at 2.07 Å
F ×1 at 0.8023 0.8394 0.7599; neighbours 1 Mg at 1.93 Å, 2 Co at 2.07–2.11 Å
Volume 138.5 Å³ per formula unit, formation energy -1.511 eV/atom

MgCo6O7F5
Space group P1 (No. 1), 19 atoms in the conventional cell
Cell: a = 5.643 Å, b = 5.775 Å, c = 7.553 Å, α = 106.70 °, β = 98.89 °, γ = 114.06 °
Mg ×1 at 0.9995 0.9975 0.5025; neighbours 4 F at 1.97–2.01 Å, 2 O at 1.98 Å
Co ×1 at 0.6956 0.4166 0.1214; neighbours 4 O at 1.79–1.98 Å, 1 F at 2.12 Å
Co ×1 at 0.6349 0.0160 0.6964; neighbours 3 O at 1.83–1.97 Å, 3 F at 1.98–2.20 Å
Co ×1 at 0.3611 0.9707 0.3099; neighbours 3 O at 1.83–1.96 Å, 3 F at 1.97–2.22 Å
Co ×1 at 0.2971 0.5725 0.8853; neighbours 4 O at 1.78–1.98 Å, 1 F at 2.07 Å
Co ×1 at 0.9978 0.4954 0.5026; neighbours 4 O at 1.83–1.91 Å, 2 F at 2.37 Å
Co ×1 at 0.0337 0.0322 0.0049; neighbours 3 O at 1.80–1.99 Å, 3 F at 2.01–2.10 Å
O ×1 at 0.3469 0.6973 0.6724; neighbours 3 Co at 1.83–1.96 Å
O ×1 at 0.0377 0.6907 0.3341; neighbours 3 Co at 1.91–1.98 Å, 1 Mg at 1.98 Å
O ×1 at 0.2284 0.8198 0.0393; neighbours 3 Co at 1.78–1.99 Å
O ×1 at 0.7771 0.1810 0.9668; neighbours 3 Co at 1.79–1.99 Å
O ×1 at 0.9555 0.3007 0.6707; neighbours 3 Co at 1.90–1.98 Å, 1 Mg at 1.98 Å
O ×1 at 0.6500 0.2894 0.3326; neighbours 3 Co at 1.83–1.95 Å
O ×1 at 0.3231 0.3264 0.0101; neighbours 3 Co at 1.80–1.96 Å
F ×1 at 0.5987 0.8262 0.3982; neighbours 1 Mg at 1.97 Å, 2 Co at 1.97–2.14 Å
F ×1 at 0.9123 0.8364 0.7012; neighbours 1 Mg at 2.00 Å, 3 Co at 2.10–2.38 Å
F ×1 at 0.3998 0.1631 0.6068; neighbours 1 Mg at 1.97 Å, 2 Co at 1.98–2.13 Å
F ×1 at 0.0897 0.1610 0.3051; neighbours 1 Mg at 2.01 Å, 3 Co at 2.10–2.37 Å
F ×1 at 0.7086 0.7013 0.9933; neighbours 3 Co at 2.01–2.12 Å
Volume 204.6 Å³ per formula unit, formation energy -1.682 eV/atom